CeQ2Si2 (I4/mmm), Q = Os, Ir, Pt and Au (calculated, ±0.05 eV per atom)

compound  a (Å)  c (Å)   volume per formula unit (Å³)  formation energy from the elements (eV per formula unit)
CeOs2Si2  4.173  9.772   85.1                          -3.60
CeIr2Si2  4.082  10.119  84.3                          -5.41
CePt2Si2  4.178  9.988   87.2                          -5.25
CeAu2Si2  4.288  10.167  93.5                          -3.18